# Crystal structures (computed, machine-learned potential, ±1.2 kcal/mol per atom)

ErCuIn
Space group P-62m (No. 189), 9 atoms in the conventional cell
Cell: a = 7.340 Å, c = 3.872 Å
Er ×3 at 0.0000 0.5900 0.5000; neighbours 5 Cu at 2.95–3.01 Å, 6 In at 3.13–3.27 Å, 6 Er at 3.84–3.87 Å
In ×3 at 0.7446 0.7446 0.0000; neighbours 4 Cu at 2.69–2.78 Å, 6 Er at 3.13–3.27 Å, 2 In at 3.25 Å
Cu ×2 at 0.3333 0.6667 0.0000; neighbours 3 In at 2.78 Å, 6 Er at 2.95 Å
Cu ×1 at 0.0000 0.0000 0.5000; neighbours 6 In at 2.69 Å, 3 Er at 3.01 Å
Volume 60.2 Å³ per formula unit, formation energy −36 kcal/mol
Same arrangement of atoms: DyNiZn, MgYZn, MgCeAg, CePdTl

---

Er2Cu2In
Space group P4/mbm (No. 127), 10 atoms in the conventional cell
Cell: a = 7.405 Å, c = 3.685 Å
Er ×4 at 0.6727 0.1727 0.5000; neighbours 6 Cu at 2.84–2.88 Å, 4 In at 3.30 Å, 7 Er at 3.62–3.88 Å
In ×2 at 0.5000 0.5000 0.0000; neighbours 4 Cu at 2.95 Å, 8 Er at 3.30 Å
Cu ×4 at 0.1211 0.6211 0.0000; neighbours 1 Cu at 2.54 Å, 6 Er at 2.84–2.88 Å, 2 In at 2.95 Å
Volume 101.0 Å³ per formula unit, formation energy −52 kcal/mol
Same arrangement of atoms: Ce2Au2In, La2Pd2Pb, MgSm2Cu2, Tb2Au2Sn

---

# Polymorphs of KErP4O12 (±7 meV/atom)

1) P2_1/c, 232.2 Å³ per formula unit, relative energy 0 meV/atom
   K: 11 O at 2.73–3.45 Å
   Er: 8 O at 2.26–2.42 Å
   P: 4 O at 1.48–1.60 Å
   O: 1 to 2 P at 1.48–1.60 Å, 0 to 1 Er at 2.26–2.42 Å, 0 to 2 K at 2.73–3.45 Å

2) P2_1, 230.4 Å³ per formula unit, relative energy 4 meV/atom
   K: 10 O at 2.72–3.55 Å
   Er: 8 O at 2.26–2.40 Å
   P: 4 O at 1.48–1.60 Å
   O: 1 to 2 P at 1.48–1.60 Å, 0 to 1 Er at 2.26–2.40 Å, 0 to 1 K at 2.72–3.55 Å

3) C222_1, 255.9 Å³ per formula unit, relative energy 12 meV/atom
   K: 9 O at 2.65–3.42 Å
   Er: 8 O at 2.23–2.66 Å
   P: 4 O at 1.47–1.61 Å
   O: 1 to 2 P at 1.47–1.61 Å, 0 to 1 Er at 2.23–2.66 Å, 0 to 2 K at 2.65–3.42 Å

---

# Polymorphs of K3Er

1) Fm-3m, 240.8 Å³ per formula unit, energy above the lowest 5 meV/atom; a = 9.876 Å
   K (0.750, 0.750, 0.750): 4 Er at 4.28 Å, 10 K at 4.28–4.94 Å
   K (0.000, 0.500, 0.500): 8 K at 4.28 Å
   Er (0.000, 0.000, 0.500): 8 K at 4.28 Å

2) P6_3/mmc, 244.7 Å³ per formula unit, energy above the lowest 0 meV/atom; a = 8.835 Å, c = 7.240 Å
   K (0.341, 0.170, 0.750): 8 K at 4.32–4.51 Å, 4 Er at 4.40–4.42 Å
   Er (0.667, 0.333, 0.250): 12 K at 4.40–4.42 Å

---

# Polymorphs of K3ErF6

1) P2_1/c, 181.6 Å³ per formula unit, relative energy 0 meV/atom; a = 6.249 Å, b = 6.525 Å, c = 10.773 Å, β = 124.2 °
   K (0.500, 0.500, 0.000): 6 F at 2.55–2.63 Å
   K (0.723, 0.056, 0.244): 8 F at 2.61–3.42 Å
   Er (0.000, 0.500, 0.500): 6 F at 2.15 Å
   F (0.752, 0.768, 0.424): 1 Er at 2.17 Å, 4 K at 2.63–3.42 Å
   F (0.897, 0.438, 0.276): 1 Er at 2.16 Å, 3 K at 2.61–2.66 Å
   F (0.670, 0.321, 0.449): 1 Er at 2.15 Å, 4 K at 2.55–3.11 Å
2) Fm-3m, 195.1 Å³ per formula unit, relative energy 85 meV/atom; a = 9.207 Å
   K (0.750, 0.750, 0.250): 12 F at 3.26 Å
   K (0.000, 0.000, 0.500): 6 F at 2.47 Å
   Er (0.500, 0.000, 0.500): 6 F at 2.14 Å
   F (0.732, 0.000, 0.500): 1 Er at 2.14 Å, 5 K at 2.47–3.26 Å
3) I4/mmm, 218.5 Å³ per formula unit, relative energy 134 meV/atom; a = 6.927 Å, c = 9.106 Å
   K (0.000, 0.500, 0.250): 4 F at 2.63 Å
   K (0.500, 0.500, 0.000): 2 F at 2.39 Å
   Er (0.000, 0.000, 0.000): 6 F at 2.14–2.17 Å
   F (0.809, 0.500, 0.500): 1 Er at 2.14 Å, 2 K at 2.63 Å
   F (0.500, 0.500, 0.738): 1 Er at 2.17 Å, 1 K at 2.39 Å

---

# Polymorphs of La9ErO15 (±16 kJ/mol)

A) Cm, 398.4 Å³ per formula unit, energy above the lowest 0.0 kJ/mol; a = 13.878 Å, b = 3.901 Å, c = 14.772 Å, β = 95.0 °
   La: 7 O at 2.32–2.96 Å
   Er: 7 O at 2.21–2.80 Å
   O: 2 to 6 La at 2.32–2.96 Å, 0 to 2 Er at 2.21–2.80 Å
B) P1, 398.1 Å³ per formula unit, energy above the lowest 0.0 kJ/mol; a = 6.744 Å, b = 7.205 Å, c = 9.862 Å, α = 72.3 °, β = 89.9 °, γ = 62.1 °
   La: 7 O at 2.33–2.80 Å
   Er: 7 O at 2.20–2.77 Å
   O: 3 to 6 La at 2.33–2.80 Å, 0 to 1 Er at 2.20–2.77 Å

---

# Crystal structures (±0.05 eV per atom)

LaEr2Se4
Space group I-42d (No. 122), 28 atoms in the conventional cell
Cell: a = 8.755 Å, c = 8.624 Å
La ×4 at 0.0000 0.5000 0.2500; neighbours 8 Se at 2.99–3.14 Å
Er ×8 at 0.7500 0.3700 0.8750; neighbours 8 Se at 2.84–3.12 Å
Se ×16 at 0.0740 0.3278 0.9400; neighbours 4 Er at 2.84–3.12 Å, 2 La at 2.99–3.14 Å
Volume 165.2 Å³ per formula unit, formation energy -14.98 eV per formula unit
Same arrangement of atoms: MgTb2Se4, PbPr2S4, Cs2BaCl4, EuLu2S4

Ti4WC5
Space group R-3m (No. 166), 30 atoms in the conventional cell
Cell: a = 3.052 Å, c = 37.464 Å
Ti ×6 at 0.3333 0.6667 0.5673; neighbours 6 C at 2.15–2.17 Å, 9 Ti at 3.05 Å, 3 W at 3.08 Å
Ti ×6 at 0.6667 0.3333 0.6337; neighbours 6 C at 2.15 Å, 12 Ti at 3.04 Å
W ×3 at 0.0000 0.0000 0.5000; neighbours 6 C at 2.16 Å, 6 W at 3.05 Å, 6 Ti at 3.08 Å
C ×6 at 0.0000 0.0000 0.4000; neighbours 6 Ti at 2.15–2.17 Å
C ×3 at 0.3333 0.6667 0.6667; neighbours 6 Ti at 2.15 Å
C ×6 at 0.3333 0.6667 0.4665; neighbours 3 W at 2.16 Å, 3 Ti at 2.17 Å
Volume 100.7 Å³ per formula unit, formation energy -7.42 eV per formula unit
Same arrangement of atoms: Zr4MoC5, Nb4WC5, Pu4ZrC5, Ta4WC5

Na2Ga3Nb5P12O48
Space group P1 (No. 1), 210 atoms in the conventional cell
Cell: a = 8.564 Å, b = 14.836 Å, c = 21.833 Å, α = 89.98 °, β = 89.97 °, γ = 90.00 °
Na: neighbours 6 O at 2.32–2.68 Å
Nb: neighbours 6 O at 1.87–2.02 Å
Ga: neighbours 6 O at 1.89–1.99 Å
P: neighbours 4 O at 1.48–1.60 Å
O: neighbours 1 P at 1.48–1.60 Å, 0 to 1 Ga at 1.89–1.99 Å, 0 to 1 Nb at 1.87–2.02 Å, 0 to 1 Na at 2.32–2.68 Å
Volume 924.6 Å³ per formula unit, formation energy -182.44 eV per formula unit

Mg23Pr6C
Space group Fm-3m (No. 225), 120 atoms in the conventional cell
Cell: a = 14.343 Å
Pr ×24 at 0.5000 0.0000 0.3168; neighbours 1 C at 2.63 Å, 12 Mg at 3.48–3.73 Å, 4 Pr at 3.72 Å
Mg ×32 at 0.6713 0.1713 0.3287; neighbours 9 Mg at 2.93–3.19 Å, 3 Pr at 3.48 Å
Mg ×32 at 0.3799 0.3799 0.6201; neighbours 10 Mg at 2.98–3.45 Å, 3 Pr at 3.73 Å
Mg ×24 at 0.2500 0.2500 0.0000; neighbours 8 Mg at 2.93–3.15 Å, 4 Pr at 3.71 Å
Mg ×4 at 0.5000 0.5000 0.5000; neighbours 8 Mg at 2.98 Å
C ×4 at 0.0000 0.5000 0.5000; neighbours 6 Pr at 2.63 Å
Volume 737.6 Å³ per formula unit, formation energy -3.73 eV per formula unit
Same arrangement of atoms: Mg23Sm6C, Mg23Gd6C, Mg23La6C

KNa22C2S9ClO42
Space group P6_3/m (No. 176), 154 atoms in the conventional cell
Cell: a = 10.397 Å, c = 20.991 Å
K ×2 at 0.0000 0.0000 0.5000; neighbours 12 O at 2.90–3.09 Å
Na ×6 at 0.0000 0.5000 0.5000; neighbours 6 O at 2.26–2.48 Å
Na ×4 at 0.3333 0.6667 0.8761; neighbours 6 O at 2.39–2.67 Å, 1 Cl at 2.65 Å
Na ×4 at 0.0000 0.0000 0.8258; neighbours 6 O at 2.34–2.42 Å
Na ×6 at 0.1462 0.7945 0.7500; neighbours 4 O at 2.25–2.44 Å, 1 Cl at 2.85 Å
Na ×12 at 0.3616 0.1845 0.9252; neighbours 7 O at 2.33–3.04 Å
Na ×12 at 0.0532 0.5335 0.1607; neighbours 6 O at 2.28–2.57 Å
C ×4 at 0.3333 0.6667 0.0694; neighbours 3 O at 1.28 Å
S ×6 at 0.3577 0.1493 0.7500; neighbours 4 O at 1.47–1.49 Å
S ×12 at 0.1684 0.8295 0.9092; neighbours 4 O at 1.47 Å
Cl ×2 at 0.3333 0.6667 0.7500; neighbours 5 Na at 2.65–2.85 Å
O ×12 at 0.4049 0.8093 0.0696; neighbours 1 C at 1.28 Å, 4 Na at 2.26–2.40 Å
O ×6 at 0.3639 0.0094 0.7500; neighbours 1 S at 1.49 Å, 3 Na at 2.25–2.37 Å
O ×6 at 0.2013 0.1147 0.7500; neighbours 1 S at 1.48 Å, 3 Na at 2.42–2.44 Å
O ×12 at 0.4334 0.2330 0.8077; neighbours 1 S at 1.47 Å, 3 Na at 2.34–2.55 Å
O ×12 at 0.1113 0.7218 0.8564; neighbours 1 S at 1.47 Å, 4 Na at 2.33–3.04 Å
O ×12 at 0.1559 0.9610 0.8938; neighbours 1 S at 1.47 Å, 2 Na at 2.33 Å, 1 K at 2.90 Å
O ×12 at 0.3262 0.8752 0.9194; neighbours 1 S at 1.48 Å, 3 Na at 2.34–2.57 Å
O ×12 at 0.0796 0.7580 0.9670; neighbours 1 S at 1.48 Å, 3 Na at 2.45–2.48 Å, 1 K at 3.09 Å
Volume 982.6 Å³ per formula unit, formation energy -159.42 eV per formula unit

SrSn2As2
Space group R-3m (No. 166), 15 atoms in the conventional cell
Cell: a = 4.206 Å, c = 26.575 Å
Sr ×3 at 0.6667 0.3333 0.3333; neighbours 6 As at 3.12 Å, 6 Sn at 4.11 Å, 6 Sr at 4.21 Å
Sn ×6 at 0.0000 0.0000 0.2085; neighbours 3 As at 2.78 Å, 3 Sn at 3.29 Å, 3 Sr at 4.11 Å
As ×6 at 0.3333 0.6667 0.2593; neighbours 3 Sn at 2.78 Å, 3 Sr at 3.12 Å
Volume 135.7 Å³ per formula unit, formation energy -3.13 eV per formula unit

---

# Polymorphs of LaErS3 (±0.8 kcal/mol)

1) P2_1/m, 115.7 Å³ per formula unit, energy above the lowest 0.6 kcal/mol
   La: 8 S at 2.86–3.47 Å
   Er: 6 to 7 S at 2.59–2.92 Å
   S: 1 to 4 Er at 2.59–2.92 Å, 1 to 4 La at 2.86–3.47 Å

2) Pnma, 116.2 Å³ per formula unit, energy above the lowest 0.0 kcal/mol
   La: 8 S at 2.85–3.54 Å
   Er: 6 to 7 S at 2.60–2.83 Å
   S: 1 to 3 Er at 2.60–2.83 Å, 2 to 4 La at 2.85–3.54 Å

---

# Polymorphs of LiErO2 (±0.6 kcal/mol)

1) I4_1/amd, 49.4 Å³ per formula unit, energy above the lowest 0.6 kcal/mol
   Li: 4 O at 2.22 Å
   Er: 6 O at 2.22–2.28 Å
   O: 3 Er at 2.22–2.28 Å, 2 Li at 2.22 Å
2) P2_1/c, 50.3 Å³ per formula unit, energy above the lowest 0.0 kcal/mol
   Li: 3 O at 1.91–2.02 Å
   Er: 6 O at 2.19–2.31 Å
   O: 1 Li at 1.91 Å, 3 Er at 2.19–2.26 Å
   O: 2 Li at 1.98–2.02 Å, 3 Er at 2.26–2.31 Å